Crystal structure (computed, from a machine-learned potential, ±0.03 eV/atom)

LiVF4
Space group P2_1/c (No. 14), 24 atoms in the conventional cell
Cell: a = 5.180 Å, b = 5.558 Å, c = 10.579 Å, β = 111.08 °
Li ×4 at 0.8663 0.1323 0.2034; neighbours 5 F at 1.83–2.36 Å
V ×4 at 0.2610 0.1508 0.5045; neighbours 6 F at 1.82–2.04 Å
F ×4 at 0.0064 0.8823 0.3970; neighbours 2 Li at 2.00–2.36 Å, 2 V at 2.02–2.04 Å
F ×4 at 0.0282 0.3428 0.3616; neighbours 1 V at 1.89 Å, 2 Li at 1.91–1.97 Å
F ×4 at 0.5106 0.8669 0.8781; neighbours 1 V at 1.82 Å, 1 Li at 1.83 Å
F ×4 at 0.5152 0.3844 0.9029; neighbours 2 V at 1.92–1.99 Å
Volume 71.1 Å³ per formula unit, formation energy -3.120 eV/atom